# Crystal structures (calculated, ±0.05 eV per atom)

### LiSr2Mg
Space group P4/mmm (No. 123), 4 atoms in the conventional cell
Cell: a = 5.940 Å, c = 4.187 Å
Sr ×2 at 0.5000 0.0000 0.5000; neighbours 4 Mg at 3.63 Å, 4 Li at 3.63 Å, 6 Sr at 4.19 Å
Li ×1 at 0.0000 0.0000 0.0000; neighbours 8 Sr at 3.63 Å
Mg ×1 at 0.5000 0.5000 0.0000; neighbours 8 Sr at 3.63 Å
Volume 147.7 Å³ per formula unit, formation energy -0.09 eV per formula unit

---

### CaCuO2
Space group P-1 (No. 2), 16 atoms in the conventional cell
Cell: a = 3.793 Å, b = 6.894 Å, c = 7.806 Å, α = 97.80 °, β = 102.44 °, γ = 95.62 °
Ca ×2 at 0.4127 0.6498 0.3066; neighbours 7 O at 2.33–2.65 Å
Ca ×2 at 0.2671 0.2352 0.0190; neighbours 7 O at 2.36–2.81 Å
Cu ×2 at 0.1311 0.6663 0.6535; neighbours 4 O at 1.89–1.94 Å
Cu ×2 at 0.8042 0.9608 0.6353; neighbours 4 O at 1.93–1.99 Å
O ×2 at 0.3664 0.3124 0.3433; neighbours 3 Cu at 1.89–1.97 Å, 3 Ca at 2.38–2.65 Å
O ×2 at 0.3111 0.9128 0.1511; neighbours 1 Cu at 1.93 Å, 4 Ca at 2.33–2.58 Å
O ×2 at 0.1944 0.5213 0.8456; neighbours 1 Cu at 1.90 Å, 5 Ca at 2.40–2.81 Å
O ×2 at 0.0201 0.8118 0.4564; neighbours 3 Cu at 1.93–1.99 Å, 2 Ca at 2.36–2.43 Å
Volume 48.9 Å³ per formula unit, formation energy -7.81 eV per formula unit

* * *

# Crystal structure (±3 kJ/mol per atom)

### BaFe2P4O14
Space group C2/c (No. 15), 84 atoms in the conventional cell
Cell: a = 10.576 Å, b = 10.399 Å, c = 9.633 Å, β = 103.10 °
Ba ×4 at 0.2500 0.7500 0.5000; neighbours 12 O at 2.77–3.29 Å
Fe ×4 at 0.5000 0.4501 0.7500; neighbours 6 O at 1.95–2.05 Å
Fe ×4 at 0.5000 0.0000 0.0000; neighbours 6 O at 1.98–2.00 Å
P ×8 at 0.2804 0.9559 0.2007; neighbours 4 O at 1.50–1.61 Å
P ×8 at 0.4409 0.6908 0.9423; neighbours 4 O at 1.50–1.59 Å
O ×8 at 0.3741 0.9178 0.3372; neighbours 1 P at 1.51 Å, 1 Fe at 2.00 Å, 1 Ba at 2.86 Å
O ×8 at 0.4656 0.5978 0.6058; neighbours 1 P at 1.53 Å, 1 Fe at 2.05 Å, 1 Ba at 2.77 Å
O ×8 at 0.8181 0.0584 0.2859; neighbours 1 P at 1.52 Å, 1 Fe at 2.03 Å, 1 Ba at 3.07 Å
O ×8 at 0.4341 0.6705 0.0949; neighbours 1 P at 1.50 Å, 1 Fe at 1.95 Å
O ×8 at 0.1991 0.8253 0.1606; neighbours 2 P at 1.59 Å, 1 Ba at 3.29 Å
O ×8 at 0.4802 0.1734 0.4142; neighbours 1 P at 1.51 Å, 1 Fe at 1.98 Å, 1 Ba at 2.90 Å
O ×8 at 0.6562 0.0094 0.9190; neighbours 1 P at 1.50 Å, 1 Fe at 1.98 Å, 1 Ba at 2.92 Å
Volume 258.0 Å³ per formula unit, formation energy -5109 kJ/mol